# Relaxed crystal structures (computed, ±0.7 kcal/mol per atom)

### Fe3O5F
Space group P1 (No. 1), 18 atoms in the conventional cell
Cell: a = 4.523 Å, b = 5.425 Å, c = 7.376 Å, α = 95.79 °, β = 90.00 °, γ = 90.70 °
Fe ×1 at 0.5189 0.5800 0.8332; neighbours 5 O at 1.81–1.96 Å, 1 F at 2.07 Å
Fe ×1 at 0.4921 0.8996 0.1653; neighbours 5 O at 1.88–2.06 Å, 1 F at 2.00 Å
Fe ×1 at 0.4795 0.2466 0.5114; neighbours 5 O at 1.89–2.02 Å, 1 F at 2.04 Å
Fe ×1 at 0.9848 0.0990 0.8379; neighbours 5 O at 1.80–1.94 Å, 1 F at 1.98 Å
Fe ×1 at 0.9891 0.7549 0.4888; neighbours 5 O at 1.91–2.01 Å, 1 F at 2.04 Å
Fe ×1 at 0.0233 0.4221 0.1639; neighbours 5 O at 1.81–1.91 Å, 1 F at 2.06 Å
O ×1 at 0.8102 0.0594 0.6167; neighbours 3 Fe at 1.80–2.02 Å
O ×1 at 0.7989 0.3686 0.9456; neighbours 3 Fe at 1.81–1.96 Å
O ×1 at 0.8062 0.6937 0.2555; neighbours 3 Fe at 1.85–1.97 Å
O ×1 at 0.7045 0.8709 0.9283; neighbours 3 Fe at 1.85–1.99 Å
O ×1 at 0.6920 0.5528 0.6114; neighbours 3 Fe at 1.81–2.00 Å
O ×1 at 0.2913 0.3031 0.7428; neighbours 3 Fe at 1.88–1.94 Å
O ×1 at 0.3087 0.9493 0.3993; neighbours 3 Fe at 1.89–1.93 Å
O ×1 at 0.3040 0.6175 0.0461; neighbours 3 Fe at 1.84–1.91 Å
O ×1 at 0.1998 0.4484 0.3856; neighbours 3 Fe at 1.81–2.01 Å
O ×1 at 0.1870 0.1267 0.0623; neighbours 3 Fe at 1.86–2.06 Å
F ×1 at 0.7075 0.2038 0.2719; neighbours 3 Fe at 2.00–2.06 Å
F ×1 at 0.2025 0.8036 0.7340; neighbours 3 Fe at 1.98–2.07 Å
Volume 90.0 Å³ per formula unit, formation energy -313 kcal/mol

### Fe4O3F5
Space group Cm (No. 8), 24 atoms in the conventional cell
Cell: a = 9.321 Å, b = 6.069 Å, c = 4.683 Å, β = 94.14 °
Fe ×4 at 0.7435 0.2602 0.4878; neighbours 3 O at 1.87–1.99 Å, 3 F at 2.04–2.09 Å
Fe ×2 at 0.9992 0.5000 0.0010; neighbours 2 O at 1.90–1.94 Å, 4 F at 2.01 Å
Fe ×2 at 0.5060 0.5000 0.0083; neighbours 1 O at 1.87 Å, 5 F at 1.97–2.09 Å
O ×2 at 0.6480 0.5000 0.3105; neighbours 3 Fe at 1.87 Å
O ×2 at 0.1537 0.5000 0.3029; neighbours 3 Fe at 1.94–1.96 Å
O ×2 at 0.8495 0.5000 0.7042; neighbours 3 Fe at 1.90–1.99 Å
F ×4 at 0.8988 0.7429 0.2002; neighbours 3 Fe at 2.01–2.09 Å
F ×2 at 0.3541 0.5000 0.6943; neighbours 3 Fe at 1.97–2.09 Å
F ×4 at 0.1024 0.2611 0.8014; neighbours 3 Fe at 2.01–2.09 Å
Volume 132.1 Å³ per formula unit, formation energy -593 kcal/mol